## Lowest-energy products of mixtures of solids, 0 K (calculated, from a machine-learned potential)

TbI3 + Sc: no products of lower energy found
Bi2Te3 + TiTe2: no products of lower energy found
2 EuBr3 + Fe = 2 EuBr2 + FeBr2   -165 ± 17 kJ/mol
9 P2S3 + 4 PtS2 = 4 PtP2 + 5 P2S7   -271 ± 90 kJ/mol
6 RbCl + 5 PbCl2 = Rb6Pb5Cl16   -38 ± 19 kJ/mol
Sb2S3 + 2 Ac = 2 Sb + Ac2S3   -1052 ± 60 kJ/mol
Re2O7 + Fe2O3: no products of lower energy found
Bi2Te3 + WTe2: no products of lower energy found


Tb2O3 + Ag: no products of lower energy found
FeS + Y2S3: no products of lower energy found
2 CeF4 + Zn ⟶ 2 CeF3 + ZnF2   -383 ± 20 kJ/mol


PbI2 + KI → KPbI3   -1 ± 4 kJ/mol
SbCl5 + NbCl5: no products of lower energy found


CoF2 + SnF4 → CoSnF6   -0.68 ± 0.06 eV
NiS + Mg → Ni + MgS   -2.54 ± 0.1 eV
Tl2O + Ru: no products of lower energy found
Pr2Se3 + Rb2Se → 2 RbPrSe2   -1.23 ± 0.2 eV